# Crystal structure (computed, machine-learned potential, ±3 kJ/mol per atom)

Cu2GeS3
Space group Cc (No. 9), 24 atoms in the conventional cell
Cell: a = 6.408 Å, b = 11.253 Å, c = 6.397 Å, β = 108.48 °
Cu ×4 at 0.1145 0.9128 0.8598
Cu ×4 at 0.6203 0.7529 0.8600
Ge ×4 at 0.1383 0.5864 0.8805
S ×4 at 0.4974 0.7566 0.4844
S ×4 at 0.9969 0.9161 0.4811
S ×4 at 0.4988 0.9207 0.9991
Volume 109.4 Å³ per formula unit, formation energy -268 kJ/mol

* * *

# Crystal structures (±5 kJ/mol per atom)

TmRu3B2
Space group P6/mmm (No. 191), 6 atoms in the conventional cell
Cell: a = 5.444 Å, c = 3.004 Å
Tm ×1; neighbours 2 Tm at 3.00 Å, 12 Ru at 3.11 Å, 6 B at 3.14 Å
B ×2; neighbours 6 Ru at 2.17 Å, 3 Tm at 3.14 Å
Ru ×3; neighbours 4 B at 2.17 Å, 6 Ru at 2.72–3.00 Å, 4 Tm at 3.11 Å
Volume 77.1 Å³ per formula unit, formation energy -253 kJ/mol

Li5Co4Si6O20
Space group P1 (No. 1), 35 atoms in the conventional cell
Cell: a = 5.241 Å, b = 5.250 Å, c = 16.913 Å, α = 93.92 °, β = 91.48 °, γ = 118.71 °
Li ×1; neighbours 4 O at 1.96–2.16 Å
Li ×1; neighbours 4 O at 1.92–2.03 Å
Li ×1; neighbours 4 O at 1.89–1.97 Å
Li ×1; neighbours 4 O at 1.95–2.30 Å
Li ×1; neighbours 4 O at 1.87–1.98 Å
Co ×1; neighbours 5 O at 1.84–2.13 Å
Co ×1; neighbours 5 O at 1.84–2.15 Å
Co ×1; neighbours 5 O at 1.79–2.50 Å
Co ×1; neighbours 4 O at 1.94–2.08 Å
Si ×1; neighbours 4 O at 1.60–1.66 Å
Si ×1; neighbours 4 O at 1.62–1.65 Å
Si ×1; neighbours 4 O at 1.60–1.63 Å
Si ×1; neighbours 4 O at 1.62 Å
Si ×1; neighbours 4 O at 1.60–1.65 Å
Si ×1; neighbours 4 O at 1.60–1.65 Å
O ×1; neighbours 1 Si at 1.60 Å, 1 Co at 1.93 Å, 1 Li at 2.05 Å
O ×1; neighbours 1 Si at 1.62 Å, 1 Co at 1.98 Å, 1 Li at 2.01 Å
O ×1; neighbours 2 Si at 1.65 Å, 1 Li at 2.05 Å
O ×1; neighbours 1 Si at 1.62 Å, 1 Co at 1.87 Å, 1 Li at 1.92 Å
O ×1; neighbours 1 Si at 1.62 Å, 2 Li at 1.95–2.03 Å, 1 Co at 1.96 Å
O ×1; neighbours 1 Si at 1.61 Å, 1 Co at 1.79 Å
O ×1; neighbours 1 Si at 1.63 Å, 2 Co at 1.88–2.15 Å
O ×1; neighbours 1 Si at 1.63 Å, 1 Co at 1.84 Å, 1 Li at 1.91 Å
O ×1; neighbours 1 Si at 1.60 Å, 1 Li at 1.92 Å, 1 Co at 1.94 Å
O ×1; neighbours 2 Si at 1.63 Å, 1 Li at 2.16 Å
O ×1; neighbours 2 Si at 1.62–1.64 Å, 1 Li at 2.30 Å
O ×1; neighbours 1 Si at 1.63 Å, 1 Co at 1.84 Å, 1 Li at 1.97 Å
O ×1; neighbours 1 Si at 1.60 Å, 1 Co at 1.85 Å, 1 Li at 1.87 Å
O ×1; neighbours 1 Si at 1.62 Å, 2 Co at 1.92–2.50 Å, 1 Li at 1.98 Å
O ×1; neighbours 1 Si at 1.62 Å, 1 Co at 1.88 Å, 1 Li at 1.98 Å
O ×1; neighbours 1 Si at 1.62 Å, 2 Li at 1.89–1.94 Å, 1 Co at 2.00 Å
O ×1; neighbours 1 Si at 1.65 Å, 1 Li at 2.01 Å, 2 Co at 2.08–2.13 Å
O ×1; neighbours 2 Si at 1.65 Å, 1 Li at 2.23 Å
O ×1; neighbours 1 Si at 1.60 Å, 1 Co at 1.96 Å, 1 Li at 1.96 Å
O ×1; neighbours 1 Si at 1.60 Å, 1 Li at 1.95 Å, 1 Co at 1.97 Å
Volume 406.3 Å³ per formula unit, formation energy -8190 kJ/mol